Crystal structures (computed, machine-learned potential, ±0.05 eV/atom)

K5PtV9H20O37
Space group P-1 (No. 2), 144 atoms in the conventional cell
Cell: a = 10.128 Å, b = 12.665 Å, c = 13.559 Å, α = 103.70 °, β = 106.61 °, γ = 92.25 °
K: neighbours 8 to 9 O at 2.67–3.55 Å
V: neighbours 6 O at 1.59–2.40 Å
H: neighbours 1 O at 0.96–0.99 Å
Pt: neighbours 6 O at 1.97–2.03 Å
O: neighbours 0 to 1 Pt at 1.97–2.03 Å, 0 to 5 V at 1.59–2.40 Å, 0 to 2 H at 0.96–0.99 Å, 0 to 3 K at 2.67–3.55 Å
Volume 804.2 Å³ per formula unit, formation energy -1.792 eV/atom

---

K2Ru2H17S4O24
Space group P1 (No. 1), 49 atoms in the conventional cell
Cell: a = 7.531 Å, b = 8.763 Å, c = 8.933 Å, α = 96.03 °, β = 108.93 °, γ = 103.70 °
K ×1 at 0.7909 0.5999 0.4306; neighbours 9 O at 2.74–3.49 Å
K ×1 at 0.2082 0.4261 0.5424; neighbours 9 O at 2.74–3.48 Å, 1 H at 2.88 Å
H ×1 at 0.0248 0.8086 0.2616; neighbours 1 Ru at 1.55 Å
H ×1 at 0.9922 0.1984 0.7496; neighbours 1 Ru at 1.55 Å
H ×1 at 0.0604 0.5811 0.2071; neighbours 1 O at 0.97 Å
H ×1 at 0.9192 0.4127 0.7505; neighbours 1 O at 0.97 Å
H ×1 at 0.5306 0.2807 0.6339; neighbours 1 H at 0.74 Å
H ×1 at 0.4175 0.7019 0.3405
H ×1 at 0.3849 0.7111 0.4104
H ×1 at 0.5751 0.3513 0.6050; neighbours 1 H at 0.74 Å, 1 K at 2.88 Å
H ×1 at 0.6025 0.1382 0.1209; neighbours 1 O at 0.98 Å
H ×1 at 0.3461 0.8919 0.9266; neighbours 1 O at 0.98 Å
H ×1 at 0.3224 0.0418 0.4689; neighbours 1 O at 0.99 Å
H ×1 at 0.6891 0.9562 0.5384; neighbours 1 O at 0.99 Å
H ×1 at 0.6099 0.8549 0.6534; neighbours 1 O at 0.98 Å
H ×1 at 0.3958 0.1542 0.3602; neighbours 1 O at 0.98 Å
H ×1 at 0.0627 0.5766 0.8089; neighbours 1 O at 0.97 Å
H ×1 at 0.9152 0.4193 0.1662; neighbours 1 O at 0.97 Å
H ×1 at 0.5981 0.3393 0.9058; neighbours 1 O at 1.00 Å
Ru ×1 at 0.0945 0.9416 0.1745; neighbours 1 H at 1.55 Å, 5 O at 1.83–2.35 Å
Ru ×1 at 0.9197 0.0661 0.8355; neighbours 1 H at 1.55 Å, 5 O at 1.81–2.37 Å
S ×1 at 0.7106 0.6874 0.9094; neighbours 3 O at 1.46–1.81 Å
S ×1 at 0.2978 0.3207 0.1055; neighbours 3 O at 1.47–1.67 Å
S ×1 at 0.2012 0.9175 0.6879; neighbours 4 O at 1.44–1.56 Å
S ×1 at 0.8060 0.0833 0.3208; neighbours 4 O at 1.44–1.56 Å
O ×1 at 0.2002 0.8213 0.0660; neighbours 1 O at 1.32 Å, 1 Ru at 1.83 Å
O ×1 at 0.7956 0.1824 0.9228; neighbours 1 O at 1.34 Å, 1 Ru at 1.81 Å
O ×1 at 0.5727 0.6687 0.1340; neighbours 1 O at 1.31 Å, 1 K at 2.84 Å
O ×1 at 0.4636 0.3320 0.9044; neighbours 1 H at 1.00 Å, 1 O at 1.46 Å, 1 K at 3.48 Å
O ×1 at 0.5980 0.6708 0.7377; neighbours 1 S at 1.46 Å, 1 K at 3.03 Å
O ×1 at 0.3803 0.3363 0.2819; neighbours 1 S at 1.47 Å, 2 K at 3.13–3.16 Å
O ×1 at 0.9826 0.4994 0.7096; neighbours 2 H at 0.97 Å, 2 K at 2.74–2.79 Å
O ×1 at 0.0001 0.5026 0.2585; neighbours 2 H at 0.97 Å, 2 K at 2.74–2.76 Å
O ×1 at 0.3802 0.9532 0.8494; neighbours 1 H at 0.98 Å, 1 S at 1.56 Å
O ×1 at 0.6184 0.0425 0.1646; neighbours 1 H at 0.98 Å, 1 S at 1.56 Å
O ×1 at 0.1866 0.7697 0.5914; neighbours 1 S at 1.44 Å, 2 K at 2.80–3.05 Å
O ×1 at 0.8193 0.2311 0.4163; neighbours 1 S at 1.44 Å, 2 K at 2.80–3.28 Å
O ×1 at 0.9754 0.1059 0.2666; neighbours 1 S at 1.48 Å, 1 Ru at 2.10 Å, 1 K at 3.23 Å
O ×1 at 0.0275 0.8974 0.7364; neighbours 1 S at 1.49 Å, 1 Ru at 2.09 Å, 1 K at 3.25 Å
O ×1 at 0.2411 0.0572 0.6189; neighbours 1 S at 1.44 Å, 1 K at 3.42 Å
O ×1 at 0.7770 0.9428 0.3909; neighbours 1 S at 1.44 Å, 1 K at 3.08 Å
O ×1 at 0.3484 0.0424 0.3676; neighbours 2 H at 0.98 Å, 1 Ru at 2.04 Å
O ×1 at 0.6654 0.9632 0.6408; neighbours 2 H at 0.98 Å, 1 Ru at 2.05 Å
O ×1 at 0.1408 0.6630 0.0345; neighbours 1 O at 1.32 Å
O ×1 at 0.8207 0.3392 0.9241; neighbours 1 O at 1.34 Å
O ×1 at 0.5159 0.6918 0.9857; neighbours 1 O at 1.31 Å, 1 S at 1.81 Å
O ×1 at 0.5050 0.3213 0.0741; neighbours 1 O at 1.46 Å, 1 S at 1.67 Å, 1 K at 3.49 Å
O ×1 at 0.1757 0.1438 0.0348; neighbours 1 S at 1.55 Å, 2 Ru at 2.06–2.35 Å
O ×1 at 0.8339 0.8615 0.9743; neighbours 1 S at 1.52 Å, 2 Ru at 2.09–2.37 Å
Volume 531.1 Å³ per formula unit, formation energy -0.890 eV/atom

---

K3HS3O5
Space group P2_1/c (No. 14), 96 atoms in the conventional cell
Cell: a = 9.277 Å, b = 5.995 Å, c = 30.554 Å, β = 98.77 °
K ×4 at 0.4102 0.8624 0.5943; neighbours 4 O at 2.63–2.72 Å, 3 S at 3.21–3.44 Å
K ×4 at 0.2464 0.4258 0.7732; neighbours 6 O at 2.66–2.92 Å, 2 S at 3.29–3.71 Å
K ×4 at 0.4845 0.3963 0.6721; neighbours 7 O at 2.64–3.05 Å, 1 S at 3.55 Å
K ×4 at 0.3082 0.6825 0.4644; neighbours 4 O at 2.72–3.47 Å, 4 S at 3.29–3.36 Å
K ×4 at 0.0550 0.2492 0.6528; neighbours 6 O at 2.70–3.47 Å, 3 S at 3.20–3.23 Å
K ×4 at 0.9899 0.8117 0.5521; neighbours 5 O at 2.63–3.46 Å, 3 S at 3.32–3.73 Å
H ×4 at 0.9303 0.2931 0.7638; neighbours 1 O at 0.97 Å
H ×4 at 0.8883 0.4094 0.7188; neighbours 1 O at 0.97 Å
S ×4 at 0.7610 0.9682 0.6199; neighbours 1 S at 2.01 Å, 5 K at 3.23–3.32 Å
S ×4 at 0.3377 0.1828 0.5096; neighbours 1 S at 2.02 Å, 5 K at 3.21–3.36 Å
S ×4 at 0.1755 0.7484 0.6685; neighbours 1 S at 2.02 Å, 6 K at 3.20–3.73 Å
S ×4 at 0.7567 0.6339 0.6257; neighbours 3 O at 1.47 Å, 1 S at 2.01 Å
S ×4 at 0.2179 0.3285 0.5515; neighbours 3 O at 1.47 Å, 1 S at 2.02 Å
S ×4 at 0.3415 0.9101 0.7056; neighbours 3 O at 1.46 Å, 1 S at 2.02 Å
O ×4 at 0.7789 0.5753 0.6730; neighbours 1 S at 1.47 Å, 3 K at 2.70–3.35 Å
O ×4 at 0.6131 0.5525 0.6044; neighbours 1 S at 1.47 Å, 3 K at 2.63–2.72 Å
O ×4 at 0.8712 0.5351 0.6034; neighbours 1 S at 1.47 Å, 3 K at 2.63–2.78 Å
O ×4 at 0.2751 0.2636 0.5972; neighbours 1 S at 1.47 Å, 3 K at 2.72–2.88 Å
O ×4 at 0.2280 0.5716 0.5455; neighbours 1 S at 1.47 Å, 3 K at 2.67–2.78 Å
O ×4 at 0.0658 0.2528 0.5396; neighbours 1 S at 1.47 Å, 5 K at 2.78–3.47 Å
O ×4 at 0.3728 0.7991 0.7485; neighbours 1 S at 1.46 Å, 2 K at 2.64–2.69 Å
O ×4 at 0.4694 0.9014 0.6822; neighbours 1 S at 1.47 Å, 4 K at 2.67–3.05 Å
O ×4 at 0.2958 0.1426 0.7101; neighbours 1 S at 1.47 Å, 3 K at 2.66–2.71 Å
O ×4 at 0.9562 0.3024 0.7342; neighbours 2 H at 0.97 Å, 3 K at 2.80–2.92 Å
Volume 209.9 Å³ per formula unit, formation energy -1.658 eV/atom

---

K5H3S5O14
Space group C2/m (No. 12), 108 atoms in the conventional cell
Cell: a = 20.219 Å, b = 5.850 Å, c = 14.516 Å, β = 104.24 °
K ×2 at 0.5000 0.0000 0.0000; neighbours 6 O at 2.63–2.70 Å
K ×2 at 0.0000 0.5000 0.5000; neighbours 8 O at 2.74–2.92 Å
K ×4 at 0.2789 0.0000 0.3836; neighbours 9 O at 2.74–3.25 Å
K ×4 at 0.0765 0.0000 0.1980; neighbours 9 O at 2.73–3.04 Å
K ×4 at 0.4153 0.5000 0.2857; neighbours 7 O at 2.69–2.78 Å
K ×4 at 0.2063 0.5000 0.1321; neighbours 7 O at 2.75–2.89 Å
H ×4 at 0.3853 0.0000 0.1386; neighbours 1 S at 1.35 Å
H ×4 at 0.4028 0.5000 0.5791; neighbours 1 S at 1.34 Å
H ×4 at 0.3297 0.5000 0.0367; neighbours 1 S at 1.34 Å
S ×4 at 0.1583 0.5000 0.3455; neighbours 2 O at 1.49 Å, 1 S at 2.20 Å
S ×4 at 0.0465 0.5000 0.2905; neighbours 3 O at 1.46 Å, 1 S at 2.20 Å
S ×4 at 0.3208 0.0000 0.1482; neighbours 1 H at 1.35 Å, 3 O at 1.45 Å
S ×4 at 0.3693 0.5000 0.4873; neighbours 1 H at 1.34 Å, 3 O at 1.45 Å
S ×4 at 0.3913 0.5000 0.0184; neighbours 1 H at 1.34 Å, 3 O at 1.45 Å
O ×8 at 0.1743 0.2905 0.2963; neighbours 1 S at 1.49 Å, 3 K at 2.73–2.89 Å
O ×8 at 0.0217 0.2915 0.3271; neighbours 1 S at 1.47 Å, 3 K at 2.69–2.94 Å
O ×4 at 0.0343 0.5000 0.1869; neighbours 1 S at 1.46 Å, 3 K at 2.63–3.04 Å
O ×8 at 0.3150 0.2070 0.2013; neighbours 1 S at 1.46 Å, 3 K at 2.71–3.15 Å
O ×4 at 0.2776 0.0000 0.0526; neighbours 1 S at 1.45 Å, 1 K at 2.78 Å
O ×8 at 0.3913 0.2932 0.4471; neighbours 1 S at 1.46 Å, 3 K at 2.74–2.82 Å
O ×4 at 0.2971 0.5000 0.4843; neighbours 1 S at 1.45 Å, 3 K at 2.74–3.25 Å
O ×8 at 0.3937 0.2938 0.9631; neighbours 1 S at 1.46 Å, 3 K at 2.70–2.82 Å
O ×4 at 0.4408 0.5000 0.1097; neighbours 1 S at 1.45 Å, 2 K at 2.73 Å
Volume 416.0 Å³ per formula unit, formation energy -1.656 eV/atom

---

KH3SO6
Space group C2/c (No. 15), 88 atoms in the conventional cell
Cell: a = 18.131 Å, b = 7.638 Å, c = 7.366 Å, β = 90.72 °
K ×8 at 0.8194 0.6216 0.6219; neighbours 11 O at 2.74–3.40 Å
H ×8 at 0.9596 0.3205 0.4510; neighbours 1 O at 1.00 Å
H ×8 at 0.5472 0.6233 0.3794; neighbours 1 O at 0.97 Å
H ×8 at 0.5492 0.6891 0.5747; neighbours 1 O at 0.97 Å
S ×8 at 0.8477 0.1406 0.6424; neighbours 4 O at 1.44–1.63 Å
O ×8 at 0.9098 0.3763 0.4613; neighbours 1 H at 1.00 Å, 1 O at 1.45 Å, 2 K at 2.77–2.97 Å
O ×8 at 0.8622 0.2249 0.4424; neighbours 1 O at 1.45 Å, 1 S at 1.63 Å, 2 K at 2.74–3.40 Å
O ×8 at 0.9197 0.0886 0.7106; neighbours 1 S at 1.45 Å
O ×8 at 0.8140 0.2760 0.7498; neighbours 1 S at 1.44 Å, 3 K at 2.81–2.86 Å
O ×8 at 0.7997 0.9989 0.5906; neighbours 1 S at 1.44 Å, 3 K at 2.81–3.18 Å
O ×8 at 0.5408 0.7293 0.4507; neighbours 2 H at 0.97 Å, 1 K at 2.83 Å
Volume 127.5 Å³ per formula unit, formation energy -1.339 eV/atom

---

KH3S2O8
Space group P2_1/c (No. 14), 56 atoms in the conventional cell
Cell: a = 7.609 Å, b = 11.344 Å, c = 8.472 Å, β = 111.89 °
K ×4 at 0.6341 0.7498 0.0516; neighbours 10 O at 2.75–3.22 Å
H ×4 at 0.2651 0.9205 0.5023; neighbours 1 O at 0.98 Å
H ×4 at 0.1359 0.9320 0.7949; neighbours 1 O at 1.02 Å
H ×4 at 0.2387 0.8812 0.1509; neighbours 1 O at 1.01 Å
S ×4 at 0.4338 0.0014 0.7356; neighbours 4 O at 1.44–1.57 Å
S ×4 at 0.0622 0.7927 0.9275; neighbours 4 O at 1.42–1.54 Å
O ×4 at 0.5397 0.1108 0.7535; neighbours 1 S at 1.46 Å, 2 K at 2.89–2.93 Å
O ×4 at 0.5465 0.8959 0.7710; neighbours 1 S at 1.44 Å, 2 K at 2.75–2.77 Å
O ×4 at 0.3079 0.0092 0.8298; neighbours 1 S at 1.46 Å, 1 K at 2.89 Å
O ×4 at 0.3059 0.0013 0.5413; neighbours 1 H at 0.98 Å, 1 S at 1.57 Å, 1 K at 3.01 Å
O ×4 at 0.2310 0.7262 0.9505; neighbours 1 S at 1.44 Å, 1 K at 2.87 Å
O ×4 at 0.8911 0.7295 0.8947; neighbours 1 S at 1.42 Å, 2 K at 2.75–2.84 Å
O ×4 at 0.0227 0.8788 0.7793; neighbours 1 H at 1.02 Å, 1 S at 1.53 Å, 1 K at 3.22 Å
O ×4 at 0.0988 0.8697 0.0856; neighbours 1 H at 1.01 Å, 1 S at 1.54 Å
Volume 169.6 Å³ per formula unit, formation energy -1.534 eV/atom

---

KHS2O7
Space group P2_1/c (No. 14), 44 atoms in the conventional cell
Cell: a = 7.142 Å, b = 10.386 Å, c = 8.237 Å, β = 107.79 °
K ×4 at 0.8404 0.7942 0.9625; neighbours 10 O at 2.66–3.36 Å
H ×4 at 0.6015 0.0528 0.2803; neighbours 1 O at 1.01 Å
S ×4 at 0.4058 0.8988 0.1659; neighbours 4 O at 1.42–1.58 Å
S ×4 at 0.1703 0.9427 0.3846; neighbours 4 O at 1.43–1.69 Å
O ×4 at 0.4817 0.0379 0.1787; neighbours 1 H at 1.01 Å, 1 S at 1.54 Å, 1 K at 2.84 Å
O ×4 at 0.5579 0.8099 0.1692; neighbours 1 S at 1.42 Å, 2 K at 2.85–3.02 Å
O ×4 at 0.3660 0.8759 0.3423; neighbours 2 S at 1.58–1.69 Å
O ×4 at 0.0052 0.8714 0.2822; neighbours 1 S at 1.43 Å, 2 K at 2.66–2.76 Å
O ×4 at 0.1794 0.0759 0.3432; neighbours 1 S at 1.43 Å, 2 K at 2.80–2.82 Å
O ×4 at 0.2195 0.9135 0.5639; neighbours 1 S at 1.44 Å, 1 K at 3.36 Å
O ×4 at 0.2262 0.8984 0.0308; neighbours 1 S at 1.42 Å, 2 K at 2.85–3.23 Å
Volume 145.4 Å³ per formula unit, formation energy -1.609 eV/atom

---

K5H3S4O18
Space group P2_1 (No. 4), 60 atoms in the conventional cell
Cell: a = 8.423 Å, b = 10.490 Å, c = 9.768 Å, β = 105.57 °
K ×2 at 0.5037 0.6259 0.2351; neighbours 9 O at 2.70–3.30 Å
K ×2 at 0.9906 0.3682 0.7673; neighbours 10 O at 2.65–3.36 Å
K ×2 at 0.7658 0.0076 0.5050; neighbours 7 O at 2.64–3.02 Å
K ×2 at 0.2127 0.7703 0.8185; neighbours 10 O at 2.70–3.06 Å
K ×2 at 0.2744 0.2299 0.1833; neighbours 10 O at 2.72–3.28 Å
H ×2 at 0.3680 0.9101 0.2825; neighbours 1 O at 0.99 Å
H ×2 at 0.1248 0.0948 0.7119; neighbours 1 O at 1.00 Å
H ×2 at 0.7495 0.4827 0.4758; neighbours 1 O at 1.04 Å
S ×2 at 0.9065 0.6732 0.5437; neighbours 4 O at 1.46–1.49 Å
S ×2 at 0.5912 0.3210 0.4505; neighbours 4 O at 1.44–1.56 Å
S ×2 at 0.5505 0.9516 0.0769; neighbours 4 O at 1.44–1.65 Å
S ×2 at 0.9569 0.0446 0.9226; neighbours 4 O at 1.44–1.64 Å
O ×2 at 0.7370 0.6175 0.5064; neighbours 1 S at 1.49 Å, 2 K at 2.85–3.28 Å
O ×2 at 0.7561 0.3875 0.4501; neighbours 1 H at 1.04 Å, 1 S at 1.56 Å, 2 K at 2.97–3.20 Å
O ×2 at 0.3697 0.9004 0.0883; neighbours 1 O at 1.44 Å, 1 S at 1.65 Å, 2 K at 2.95–3.28 Å
O ×2 at 0.1327 0.1033 0.9086; neighbours 1 O at 1.44 Å, 1 S at 1.64 Å, 2 K at 2.94–3.19 Å
O ×2 at 0.9551 0.6922 0.4098; neighbours 1 S at 1.48 Å, 2 K at 2.65–2.99 Å
O ×2 at 0.5980 0.2962 0.5995; neighbours 1 S at 1.46 Å, 2 K at 2.70–3.36 Å
O ×2 at 0.3250 0.9684 0.2010; neighbours 1 H at 0.99 Å, 1 O at 1.44 Å, 2 K at 2.77–2.95 Å
O ×2 at 0.1802 0.0393 0.7948; neighbours 1 H at 1.00 Å, 1 O at 1.44 Å, 2 K at 2.84–2.90 Å
O ×2 at 0.5541 0.8855 0.9481; neighbours 1 S at 1.44 Å, 3 K at 2.72–3.06 Å
O ×2 at 0.9506 0.1099 0.0509; neighbours 1 S at 1.44 Å, 3 K at 2.70–3.06 Å
O ×2 at 0.9058 0.7937 0.6177; neighbours 1 S at 1.46 Å, 3 K at 2.64–2.85 Å
O ×2 at 0.5901 0.2053 0.3703; neighbours 1 S at 1.44 Å, 3 K at 2.68–2.88 Å
O ×2 at 0.5384 0.0883 0.0627; neighbours 1 S at 1.44 Å, 3 K at 2.84–3.15 Å
O ×2 at 0.9778 0.9083 0.9378; neighbours 1 S at 1.44 Å, 3 K at 2.84–2.93 Å
O ×2 at 0.0209 0.5828 0.6341; neighbours 1 S at 1.47 Å, 3 K at 2.65–2.86 Å
O ×2 at 0.4600 0.4087 0.3839; neighbours 1 S at 1.45 Å, 3 K at 2.64–2.86 Å
O ×2 at 0.6673 0.9065 0.2045; neighbours 1 S at 1.44 Å, 3 K at 2.85–3.30 Å
O ×2 at 0.8349 0.0847 0.7958; neighbours 1 S at 1.44 Å, 3 K at 2.82–3.29 Å
Volume 415.7 Å³ per formula unit, formation energy -1.668 eV/atom